# Crystal structures (calculated, machine-learned potential, ±6 kJ/mol per atom)

Na8Al6Si6BrClO24
Space group P23 (No. 195), 46 atoms in the conventional cell
Cell: a = 8.865 Å
Na ×4 at 0.3217 0.6783 0.3217; neighbours 3 O at 2.34 Å, 1 Cl at 2.74 Å
Na ×4 at 0.8167 0.8167 0.1833; neighbours 3 O at 2.31 Å, 1 Br at 2.82 Å
Al ×6 at 0.5000 0.0000 0.2499; neighbours 4 O at 1.74 Å
Si ×6 at 0.0000 0.5000 0.2503; neighbours 4 O at 1.62 Å
Br ×1 at 0.0000 0.0000 0.0000; neighbours 4 Na at 2.82 Å
Cl ×1 at 0.5000 0.5000 0.5000; neighbours 4 Na at 2.74 Å
O ×12 at 0.3509 0.9374 0.3610; neighbours 1 Si at 1.62 Å, 1 Al at 1.74 Å, 1 Na at 2.34 Å
O ×12 at 0.8503 0.8607 0.4379; neighbours 1 Si at 1.62 Å, 1 Al at 1.74 Å, 1 Na at 2.31 Å
Volume 696.7 Å³ per formula unit, formation energy -13544 kJ/mol

H10P2N6S
Space group P2_1/c (No. 14), 76 atoms in the conventional cell
Cell: a = 9.973 Å, b = 7.570 Å, c = 9.952 Å, β = 106.94 °
P ×4 at 0.8063 0.1975 0.6569; neighbours 4 N at 1.58–1.65 Å
P ×4 at 0.6347 0.9158 0.7139; neighbours 3 N at 1.61–1.66 Å, 1 S at 2.00 Å
H ×4 at 0.9498 0.0633 0.8465; neighbours 1 N at 1.02 Å
H ×4 at 0.4440 0.8241 0.7793; neighbours 1 N at 1.02 Å
H ×4 at 0.0289 0.2334 0.7919; neighbours 1 N at 1.02 Å
H ×4 at 0.4809 0.0397 0.8189; neighbours 1 N at 1.02 Å
H ×4 at 0.9008 0.1610 0.4718; neighbours 1 N at 1.02 Å
H ×4 at 0.6591 0.7425 0.5350; neighbours 1 N at 1.02 Å
H ×4 at 0.7680 0.4555 0.5269; neighbours 1 N at 1.01 Å
H ×4 at 0.4976 0.8242 0.4989; neighbours 1 N at 1.02 Å
H ×4 at 0.7582 0.0331 0.4570; neighbours 1 N at 1.01 Å
H ×4 at 0.7947 0.4973 0.7012; neighbours 1 N at 1.01 Å
S ×4 at 0.7949 0.7951 0.8516; neighbours 1 P at 2.00 Å
N ×4 at 0.4872 0.9373 0.7549; neighbours 2 H at 1.02 Å, 1 P at 1.65 Å
N ×4 at 0.9372 0.1859 0.8028; neighbours 2 H at 1.02 Å, 1 P at 1.65 Å
N ×4 at 0.8003 0.4091 0.6265; neighbours 2 H at 1.01 Å, 1 P at 1.63 Å
N ×4 at 0.6679 0.1159 0.6788; neighbours 2 P at 1.58–1.61 Å
N ×4 at 0.5821 0.7803 0.5771; neighbours 2 H at 1.02 Å, 1 P at 1.66 Å
N ×4 at 0.8377 0.1022 0.5224; neighbours 2 H at 1.01 Å, 1 P at 1.63 Å
Volume 179.7 Å³ per formula unit, formation energy -679 kJ/mol

LiAcRh2
Space group Fm-3m (No. 225), 16 atoms in the conventional cell
Cell: a = 6.653 Å
Li ×4 at 0.0000 0.0000 0.5000; neighbours 8 Rh at 2.88 Å, 6 Ac at 3.33 Å
Ac ×4 at 0.0000 0.0000 0.0000; neighbours 8 Rh at 2.88 Å, 6 Li at 3.33 Å, 12 Ac at 4.70 Å
Rh ×8 at 0.7500 0.2500 0.7500; neighbours 4 Li at 2.88 Å, 4 Ac at 2.88 Å, 6 Rh at 3.33 Å
Volume 73.6 Å³ per formula unit, formation energy -95 kJ/mol
Same arrangement of atoms: YbZrIr2, PaPd2Sn, HoTaOs2, ZrCo2Al

Li4V3P8O29
Space group P1 (No. 1), 88 atoms in the conventional cell
Cell: a = 9.505 Å, b = 9.523 Å, c = 13.989 Å, α = 86.29 °, β = 86.30 °, γ = 60.85 °
Li: neighbours 3 to 4 O at 1.86–2.22 Å
V: neighbours 6 O at 1.70–2.01 Å
P: neighbours 4 O at 1.46–1.68 Å
O: neighbours 1 to 2 P at 1.46–1.68 Å, 0 to 2 Li at 1.86–2.22 Å, 0 to 1 V at 1.70–2.01 Å
Volume 551.4 Å³ per formula unit, formation energy -10260 kJ/mol

K2NaGdCl6
Space group Fm-3m (No. 225), 40 atoms in the conventional cell
Cell: a = 10.567 Å
K ×8 at 0.2500 0.2500 0.2500; neighbours 12 Cl at 3.74 Å
Na ×4 at 0.0000 0.0000 0.0000; neighbours 6 Cl at 2.65 Å
Gd ×4 at 0.0000 0.5000 0.0000; neighbours 6 Cl at 2.63 Å
Cl ×24 at 0.7488 0.0000 0.0000; neighbours 1 Gd at 2.63 Å, 1 Na at 2.65 Å, 4 K at 3.74 Å
Volume 295.0 Å³ per formula unit, formation energy -2274 kJ/mol
Same arrangement of atoms: Rb2YAuBr6, Ba2DySbO6, Rb2TlAsI6, Ba2NdSbO6

LiCuO2
Space group Cmcm (No. 63), 16 atoms in the conventional cell
Cell: a = 3.212 Å, b = 10.080 Å, c = 5.208 Å
Li ×4 at 0.0000 0.7792 0.2500; neighbours 6 O at 2.05–2.26 Å
Cu ×4 at 0.0000 0.5034 0.2500; neighbours 4 O at 1.81 Å
O ×8 at 0.0000 0.6248 0.9930; neighbours 2 Cu at 1.81 Å, 3 Li at 2.05–2.26 Å
Volume 42.2 Å³ per formula unit, formation energy -459 kJ/mol

Ti2VAl
Space group F-43m (No. 216), 16 atoms in the conventional cell
Cell: a = 6.314 Å
Ti ×4 at 0.0000 0.0000 0.5000; neighbours 4 Al at 2.73 Å, 4 Ti at 2.73 Å, 6 V at 3.16 Å
Ti ×4 at 0.2500 0.7500 0.2500; neighbours 4 Ti at 2.73 Å, 4 V at 2.73 Å, 6 Al at 3.16 Å
Al ×4 at 0.2500 0.7500 0.7500; neighbours 10 Ti at 2.73–3.16 Å, 4 V at 2.73 Å
V ×4 at 0.5000 0.5000 0.0000; neighbours 10 Ti at 2.73–3.16 Å, 4 Al at 2.73 Å
Volume 62.9 Å³ per formula unit, formation energy -40 kJ/mol
Same arrangement of atoms: Ti2MnAl, Mn2RuSn, ScAg2Tl, Ti2MnGe

Li4CrP2O8
Space group P-1 (No. 2), 15 atoms in the conventional cell
Cell: a = 4.858 Å, b = 5.451 Å, c = 5.984 Å, α = 101.62 °, β = 95.28 °, γ = 97.24 °
Li ×2 at 0.1288 0.3007 0.5742; neighbours 5 O at 1.95–2.36 Å
Li ×2 at 0.4202 0.6546 0.1672; neighbours 4 O at 1.90–2.03 Å
Cr ×1 at 0.0000 0.0000 0.0000; neighbours 4 O at 2.01–2.03 Å
P ×2 at 0.4002 0.7933 0.6974; neighbours 4 O at 1.52–1.56 Å
O ×2 at 0.3105 0.6026 0.8451; neighbours 1 P at 1.54 Å, 3 Li at 1.91–2.10 Å
O ×2 at 0.2702 0.6777 0.4517; neighbours 1 P at 1.52 Å, 3 Li at 1.90–2.36 Å
O ×2 at 0.2794 0.1477 0.2834; neighbours 1 P at 1.54 Å, 1 Li at 2.02 Å, 1 Cr at 2.03 Å
O ×2 at 0.2868 0.0463 0.7842; neighbours 1 P at 1.56 Å, 2 Li at 1.98–2.21 Å, 1 Cr at 2.01 Å
Volume 152.8 Å³ per formula unit, formation energy -3686 kJ/mol